# Crystal structures (calculated, ±0.05 eV/atom)

### MnNCl3
Space group P2_12_12_1 (No. 19), 20 atoms in the conventional cell
Cell: a = 6.452 Å, b = 8.073 Å, c = 8.329 Å
Mn ×4 at 0.0367 0.8407 0.1993; neighbours 1 N at 2.09 Å, 5 Cl at 2.40–3.15 Å
N ×4 at 0.2111 0.9216 0.0024; neighbours 2 Cl at 1.75 Å, 1 Mn at 2.09 Å
Cl ×4 at 0.6722 0.9397 0.8058; neighbours 2 Mn at 2.40–2.43 Å
Cl ×4 at 0.6707 0.7110 0.1606; neighbours 1 N at 1.75 Å, 2 Mn at 2.60–3.15 Å
Cl ×4 at 0.3131 0.8755 0.4324; neighbours 1 N at 1.75 Å, 1 Mn at 2.65 Å
Volume 108.4 Å³ per formula unit, formation energy -0.279 eV/atom

### La2WO6
Space group R-3 (No. 148), 27 atoms in the conventional cell
Cell: a = 5.821 Å, c = 12.813 Å
La ×6 at 0.0000 0.0000 0.2579; neighbours 9 O at 2.36–2.83 Å
W ×3 at 0.6667 0.3333 0.3333; neighbours 6 O at 1.91 Å
O ×18 at 0.0908 0.7172 0.5829; neighbours 1 W at 1.91 Å, 3 La at 2.36–2.83 Å
Volume 125.3 Å³ per formula unit, formation energy -3.114 eV/atom

### Ti4Cr2Ge5
Space group Ibam (No. 72), 44 atoms in the conventional cell
Cell: a = 7.830 Å, b = 16.469 Å, c = 5.039 Å
Ti ×8 at 0.1063 0.1433 0.5000; neighbours 7 Ge at 2.61–2.88 Å, 6 Ti at 3.02–3.62 Å, 4 Cr at 3.09–3.43 Å
Ti ×8 at 0.2397 0.4364 0.5000; neighbours 7 Ge at 2.49–2.76 Å, 6 Ti at 3.09–3.62 Å, 2 Cr at 3.10 Å
Cr ×8 at 0.0000 0.3073 0.7500; neighbours 6 Ge at 2.48–2.67 Å, 2 Cr at 2.52 Å, 6 Ti at 3.09–3.43 Å
Ge ×8 at 0.2973 0.2861 0.5000; neighbours 5 Ti at 2.51–2.88 Å, 4 Cr at 2.54–2.67 Å
Ge ×8 at 0.4037 0.0716 0.5000; neighbours 2 Cr at 2.48 Å, 5 Ti at 2.49–2.76 Å, 1 Ge at 2.80 Å
Ge ×4 at 0.0000 0.0000 0.7500; neighbours 2 Ge at 2.52 Å, 8 Ti at 2.62–2.80 Å
Volume 162.4 Å³ per formula unit, formation energy -0.526 eV/atom

### Zn4FeSe5
Space group R3m (No. 160), 30 atoms in the conventional cell
Cell: a = 4.001 Å, c = 49.122 Å
Zn ×3 at 0.3333 0.6667 0.0672; neighbours 4 Se at 2.45 Å
Zn ×3 at 0.6667 0.3333 0.1335; neighbours 4 Se at 2.45 Å
Zn ×3 at 0.0000 0.0000 0.1999; neighbours 4 Se at 2.45 Å
Zn ×3 at 0.3333 0.6667 0.2662; neighbours 4 Se at 2.45 Å
Fe ×3 at 0.0000 0.0000 0.0001; neighbours 4 Se at 2.46 Å
Se ×3 at 0.0000 0.0000 0.0504; neighbours 3 Zn at 2.45 Å, 1 Fe at 2.48 Å
Se ×3 at 0.3333 0.6667 0.1171; neighbours 4 Zn at 2.45 Å
Se ×3 at 0.6667 0.3333 0.1834; neighbours 4 Zn at 2.45 Å
Se ×3 at 0.0000 0.0000 0.2497; neighbours 4 Zn at 2.45 Å
Se ×3 at 0.3333 0.6667 0.3161; neighbours 1 Zn at 2.45 Å, 3 Fe at 2.46 Å
Volume 227.0 Å³ per formula unit, formation energy -0.791 eV/atom